Crystal structures (calculated, from a machine-learned potential, ±0.05 eV/atom)

### Na3GdBr6
Space group P2_1/c (No. 14), 20 atoms in the conventional cell
Cell: a = 7.131 Å, b = 7.665 Å, c = 12.717 Å, β = 122.89 °
Na ×4 at 0.7056 0.9104 0.2386; neighbours 7 Br at 2.95–3.64 Å
Na ×2 at 0.5000 0.0000 0.5000; neighbours 6 Br at 2.85–3.00 Å
Gd ×2 at 0.0000 0.5000 0.5000; neighbours 6 Br at 2.79–2.83 Å
Br ×4 at 0.6085 0.8206 0.9318; neighbours 1 Gd at 2.79 Å, 4 Na at 2.85–3.64 Å
Br ×4 at 0.9059 0.5643 0.2569; neighbours 1 Gd at 2.83 Å, 3 Na at 2.96–3.00 Å
Br ×4 at 0.7520 0.1882 0.4196; neighbours 1 Gd at 2.81 Å, 3 Na at 2.89–3.24 Å
Volume 291.8 Å³ per formula unit, formation energy -1.937 eV/atom

### GdNi12B6
Space group R-3m (No. 166), 57 atoms in the conventional cell
Cell: a = 9.473 Å, c = 7.340 Å
Gd ×3 at 0.0000 0.0000 0.0000; neighbours 18 Ni at 3.05–3.24 Å, 6 B at 3.10 Å
Ni ×18 at 0.3697 0.0000 0.5000; neighbours 4 B at 2.03–2.06 Å, 7 Ni at 2.47–2.56 Å, 2 Gd at 3.24 Å
Ni ×18 at 0.1778 0.0889 0.6355; neighbours 3 B at 2.08 Å, 9 Ni at 2.47–2.59 Å, 1 Gd at 3.05 Å
B ×18 at 0.7094 0.8547 0.6193; neighbours 7 Ni at 2.03–2.09 Å, 1 Gd at 3.10 Å
Volume 190.1 Å³ per formula unit, formation energy -0.369 eV/atom

### KNaO
Space group P4/nmm (No. 129), 6 atoms in the conventional cell, origin choice 2
Cell: a = 3.962 Å, c = 6.170 Å
K ×2 at 0.2500 0.2500 0.3638; neighbours 6 O at 2.65–3.52 Å
Na ×2 at 0.2500 0.7500 0.0000; neighbours 4 O at 2.36 Å
O ×2 at 0.7500 0.7500 0.2071; neighbours 4 Na at 2.36 Å, 6 K at 2.65–3.52 Å
Volume 48.4 Å³ per formula unit, formation energy -1.317 eV/atom

### Ca2MgC3O9
Space group P-3 (No. 147), 30 atoms in the conventional cell
Cell: a = 4.849 Å, c = 16.273 Å
Ca ×1 at 0.0000 0.0000 0.0000; neighbours 6 O at 2.33 Å
Ca ×2 at 0.6667 0.3333 0.1806; neighbours 6 O at 2.33–2.38 Å
Ca ×1 at 0.0000 0.0000 0.5000; neighbours 6 O at 2.38 Å
Mg ×2 at 0.6667 0.3333 0.6606; neighbours 6 O at 2.08 Å
C ×2 at 0.6667 0.3333 0.4127; neighbours 3 O at 1.28 Å
C ×2 at 0.3333 0.6667 0.0893; neighbours 3 O at 1.28 Å
C ×2 at 0.0000 0.0000 0.7341; neighbours 3 O at 1.28 Å
O ×6 at 0.9585 0.2413 0.7353; neighbours 1 C at 1.28 Å, 1 Mg at 2.08 Å, 1 Ca at 2.38 Å
O ×6 at 0.6313 0.5786 0.4138; neighbours 1 C at 1.28 Å, 1 Mg at 2.09 Å, 1 Ca at 2.38 Å
O ×6 at 0.3397 0.9340 0.0892; neighbours 1 C at 1.28 Å, 2 Ca at 2.33 Å
Volume 165.7 Å³ per formula unit, formation energy -2.464 eV/atom

### BaAlSi4N5O3
Space group Cmc2_1 (No. 36), 56 atoms in the conventional cell
Cell: a = 5.615 Å, b = 13.642 Å, c = 9.346 Å
Ba ×4 at 0.0000 0.0276 0.0136; neighbours 6 O at 2.84–3.47 Å, 5 N at 3.00–3.30 Å
Al ×4 at 0.5000 0.0286 0.2435; neighbours 3 O at 1.74–1.78 Å, 1 N at 1.76 Å
Si ×4 at 0.5000 0.2024 0.0114; neighbours 4 N at 1.63–1.78 Å
Si ×8 at 0.2489 0.3282 0.2316; neighbours 1 O at 1.63 Å, 3 N at 1.72 Å
Si ×4 at 0.5000 0.2106 0.4537; neighbours 1 O at 1.60 Å, 3 N at 1.73 Å
N ×4 at 0.5000 0.0921 0.0792; neighbours 1 Si at 1.63 Å, 1 Al at 1.76 Å, 2 Ba at 3.00 Å
N ×4 at 0.5000 0.3007 0.1348; neighbours 3 Si at 1.72–1.77 Å, 1 Ba at 3.30 Å
N ×4 at 0.0000 0.2907 0.1395; neighbours 3 Si at 1.72–1.74 Å
N ×8 at 0.2520 0.2765 0.4003; neighbours 3 Si at 1.73–1.78 Å, 1 Ba at 3.19 Å
O ×8 at 0.2479 0.4472 0.2525; neighbours 1 Si at 1.63 Å, 1 Al at 1.78 Å, 2 Ba at 2.84–2.86 Å
O ×4 at 0.5000 0.0993 0.3990; neighbours 1 Si at 1.60 Å, 1 Al at 1.74 Å, 2 Ba at 3.47 Å
Volume 179.0 Å³ per formula unit, formation energy -2.040 eV/atom

### BaH8C6N6O8
Space group P-1 (No. 2), 58 atoms in the conventional cell
Cell: a = 7.065 Å, b = 8.770 Å, c = 9.351 Å, α = 85.36 °, β = 82.65 °, γ = 79.51 °
Ba ×2 at 0.8869 0.2669 0.0007; neighbours 8 O at 2.71–2.96 Å, 2 N at 2.87 Å
H ×2 at 0.4343 0.8394 0.3650; neighbours 1 N at 1.02 Å
H ×2 at 0.0494 0.2011 0.5391; neighbours 1 N at 1.03 Å
H ×2 at 0.5575 0.2268 0.3742; neighbours 1 N at 1.02 Å
H ×2 at 0.1578 0.5771 0.5518; neighbours 1 N at 1.03 Å
H ×2 at 0.2245 0.0321 0.7758; neighbours 1 O at 0.97 Å
H ×2 at 0.2986 0.0265 0.9270; neighbours 1 O at 0.97 Å
H ×2 at 0.7269 0.6119 0.1870; neighbours 1 O at 0.97 Å
H ×2 at 0.6653 0.6328 0.0325; neighbours 1 O at 0.97 Å
C ×2 at 0.0641 0.1904 0.3145; neighbours 1 O at 1.25 Å, 2 N at 1.34–1.39 Å
C ×2 at 0.2813 0.9837 0.2167; neighbours 1 O at 1.24 Å, 2 N at 1.35–1.39 Å
C ×2 at 0.2509 0.0119 0.4736; neighbours 1 O at 1.24 Å, 2 N at 1.35 Å
C ×2 at 0.1896 0.5795 0.3262; neighbours 1 O at 1.25 Å, 2 N at 1.34–1.38 Å
C ×2 at 0.4207 0.3839 0.2252; neighbours 1 O at 1.24 Å, 2 N at 1.34–1.39 Å
C ×2 at 0.3613 0.3903 0.4859; neighbours 1 O at 1.23 Å, 2 N at 1.36 Å
N ×2 at 0.1487 0.1129 0.1992; neighbours 2 C at 1.34 Å, 1 Ba at 2.87 Å
N ×2 at 0.3320 0.9374 0.3540; neighbours 1 H at 1.02 Å, 2 C at 1.35–1.39 Å
N ×2 at 0.1157 0.1400 0.4508; neighbours 1 H at 1.03 Å, 2 C at 1.36–1.39 Å
N ×2 at 0.2868 0.5117 0.2091; neighbours 2 C at 1.34 Å, 1 Ba at 2.87 Å
N ×2 at 0.4575 0.3263 0.3637; neighbours 1 H at 1.02 Å, 2 C at 1.36–1.39 Å
N ×2 at 0.2251 0.5177 0.4631; neighbours 1 H at 1.03 Å, 2 C at 1.36–1.38 Å
O ×2 at 0.9375 0.3089 0.3024; neighbours 1 C at 1.25 Å, 1 Ba at 2.95 Å
O ×2 at 0.3612 0.9022 0.1166; neighbours 1 C at 1.24 Å, 1 Ba at 2.86 Å
O ×2 at 0.2957 0.9659 0.5952; neighbours 1 C at 1.24 Å
O ×2 at 0.0647 0.6990 0.3144; neighbours 1 C at 1.25 Å, 1 Ba at 2.92 Å
O ×2 at 0.5127 0.3129 0.1217; neighbours 1 C at 1.24 Å, 1 Ba at 2.71 Å
O ×2 at 0.3950 0.3376 0.6082; neighbours 1 C at 1.23 Å
O ×2 at 0.1830 0.0368 0.8788; neighbours 2 H at 0.97 Å, 2 Ba at 2.82–2.91 Å
O ×2 at 0.7736 0.5907 0.0871; neighbours 2 H at 0.97 Å, 2 Ba at 2.90–2.96 Å
Volume 282.0 Å³ per formula unit, formation energy -0.943 eV/atom

### Ag3Br
Space group P6_3/mmc (No. 194), 8 atoms in the conventional cell
Cell: a = 6.278 Å, c = 4.692 Å
Ag ×6 at 0.3000 0.1500 0.7500; neighbours 4 Br at 3.08–3.14 Å
Br ×2 at 0.6667 0.3333 0.2500; neighbours 12 Ag at 3.08–3.14 Å
Volume 80.1 Å³ per formula unit, formation energy 0.081 eV/atom

### TmMnIn
Space group P-6m2 (No. 187), 3 atoms in the conventional cell
Cell: a = 4.764 Å, c = 3.409 Å
Tm ×1 at 0.3333 0.6667 0.5000; neighbours 6 Mn at 3.24 Å, 6 In at 3.24 Å, 2 Tm at 3.41 Å
Mn ×1 at 0.6667 0.3333 0.0000; neighbours 3 In at 2.75 Å, 6 Tm at 3.24 Å, 2 Mn at 3.41 Å
In ×1 at 0.0000 0.0000 0.0000; neighbours 3 Mn at 2.75 Å, 6 Tm at 3.24 Å, 2 In at 3.41 Å
Volume 67.0 Å³ per formula unit, formation energy -0.310 eV/atom